## Crystal structure (calculated, from a machine-learned potential, ±1.2 kcal/mol per atom)

### YAuHg2
Space group F-43m (No. 216), 16 atoms in the conventional cell
Cell: a = 6.930 Å
Y ×4 at 0.0000 0.0000 0.0000
Hg ×4 at 0.7500 0.2500 0.7500
Hg ×4 at 0.0000 0.0000 0.5000
Au ×4 at 0.7500 0.2500 0.2500
Volume 83.2 Å³ per formula unit, formation energy -52 kcal/mol